Crystal structures (calculated, ±0.03 eV per atom)

Fe2S3O23
Space group P-1 (No. 2), 56 atoms in the conventional cell
Cell: a = 5.098 Å, b = 7.220 Å, c = 25.439 Å, α = 91.65 °, β = 95.69 °, γ = 106.48 °
Fe ×2 at 0.6770 0.7672 0.9532; neighbours 4 O at 1.58–1.80 Å
Fe ×2 at 0.9217 0.4983 0.3262; neighbours 5 O at 1.86–2.07 Å
S ×2 at 0.7153 0.5808 0.7263; neighbours 4 O at 1.41–1.52 Å
S ×2 at 0.9985 0.6226 0.4253; neighbours 4 O at 1.46–1.50 Å
S ×2 at 0.6910 0.4220 0.8882; neighbours 4 O at 1.42–1.56 Å
O ×2 at 0.4255 0.4943 0.7015; neighbours 1 S at 1.50 Å, 1 Fe at 1.86 Å
O ×2 at 0.8403 0.4163 0.7308; neighbours 1 S at 1.50 Å, 1 Fe at 1.98 Å
O ×2 at 0.7291 0.6910 0.7736; neighbours 1 S at 1.41 Å
O ×2 at 0.8753 0.6904 0.6841; neighbours 1 S at 1.52 Å, 1 Fe at 1.96 Å
O ×2 at 0.2170 0.6230 0.4673; neighbours 1 S at 1.46 Å
O ×2 at 0.8407 0.7245 0.4540; neighbours 1 S at 1.46 Å
O ×2 at 0.1622 0.5716 0.5977; neighbours 1 S at 1.48 Å, 1 Fe at 2.07 Å
O ×2 at 0.1046 0.7220 0.3777; neighbours 1 S at 1.50 Å, 1 Fe at 1.99 Å
O ×2 at 0.5439 0.2774 0.9229; neighbours 1 S at 1.47 Å
O ×2 at 0.4433 0.6641 0.1638; neighbours 1 S at 1.46 Å
O ×2 at 0.0176 0.5310 0.1035; neighbours 1 S at 1.42 Å
O ×2 at 0.5991 0.6089 0.8943; neighbours 1 S at 1.56 Å, 1 Fe at 1.80 Å
O ×2 at 0.0683 0.1039 0.7566; neighbours 1 O at 1.20 Å
O ×2 at 0.2479 0.8799 0.8558; neighbours 1 O at 1.21 Å
O ×2 at 0.9097 0.9586 0.9443; neighbours 1 Fe at 1.58 Å
O ×2 at 0.7986 0.6370 0.9941; neighbours 1 Fe at 1.62 Å
O ×2 at 0.6023 0.2091 0.0295; neighbours 1 Fe at 1.58 Å
O ×2 at 0.6069 0.9104 0.5505; neighbours 1 O at 1.21 Å
O ×2 at 0.6652 0.9509 0.3447; neighbours 1 O at 1.20 Å
O ×2 at 0.4591 0.9467 0.6762; neighbours 1 O at 1.20 Å
O ×2 at 0.2509 0.1836 0.4302; neighbours 1 O at 1.21 Å
O ×2 at 0.6634 0.1492 0.1849; neighbours 1 O at 1.21 Å
O ×2 at 0.0422 0.8805 0.2045; neighbours 1 O at 1.20 Å
Volume 445.9 Å³ per formula unit, formation energy -18.83 eV per formula unit

FeSO5
Space group Cc (No. 9), 28 atoms in the conventional cell
Cell: a = 6.646 Å, b = 7.855 Å, c = 6.732 Å, β = 114.87 °
Fe ×4 at 0.5034 0.9948 0.5141; neighbours 6 O at 1.69–2.05 Å
S ×4 at 0.9998 0.8317 0.7492; neighbours 4 O at 1.46–1.49 Å
O ×4 at 0.5000 0.9185 0.7474; neighbours 2 Fe at 1.69–1.91 Å
O ×4 at 0.9032 0.7254 0.8679; neighbours 1 S at 1.48 Å, 1 Fe at 1.96 Å
O ×4 at 0.0945 0.7210 0.6301; neighbours 1 S at 1.49 Å, 1 Fe at 1.93 Å
O ×4 at 0.8240 0.9368 0.5899; neighbours 1 S at 1.46 Å, 1 Fe at 2.02 Å
O ×4 at 0.6751 0.4393 0.9015; neighbours 1 S at 1.46 Å, 1 Fe at 2.05 Å
Volume 79.7 Å³ per formula unit, formation energy -9.36 eV per formula unit

FeSO5
Space group Cc (No. 9), 28 atoms in the conventional cell
Cell: a = 7.241 Å, b = 7.035 Å, c = 6.949 Å, β = 118.59 °
Fe ×4 at 0.0004 0.9940 0.5173; neighbours 6 O at 1.68–2.02 Å
S ×4 at 0.0004 0.3860 0.7491; neighbours 4 O at 1.46–1.49 Å
O ×4 at 0.8152 0.5084 0.6534; neighbours 1 S at 1.46 Å, 1 Fe at 2.01 Å
O ×4 at 0.1838 0.5098 0.8325; neighbours 1 S at 1.46 Å, 1 Fe at 2.02 Å
O ×4 at 0.0048 0.7295 0.4273; neighbours 1 S at 1.47 Å, 1 Fe at 1.97 Å
O ×4 at 0.9961 0.7385 0.0737; neighbours 1 S at 1.49 Å, 1 Fe at 1.93 Å
O ×4 at 0.9994 0.9211 0.7468; neighbours 2 Fe at 1.68–1.97 Å
Volume 77.7 Å³ per formula unit, formation energy -9.28 eV per formula unit

FeSO4
Space group Cmcm (No. 63), 24 atoms in the conventional cell
Cell: a = 5.227 Å, b = 7.950 Å, c = 6.536 Å
Fe ×4 at 0.0000 0.0000 0.5000; neighbours 6 O at 2.03–2.18 Å
S ×4 at 0.5000 0.8505 0.2500; neighbours 4 O at 1.45–1.49 Å
O ×8 at 0.2680 0.0405 0.7500; neighbours 1 S at 1.49 Å, 2 Fe at 2.18 Å
O ×8 at 0.5000 0.2499 0.9361; neighbours 1 S at 1.45 Å, 1 Fe at 2.03 Å
Volume 67.9 Å³ per formula unit, formation energy -9.83 eV per formula unit

FeS2O8
Space group R3 (No. 146), 99 atoms in the conventional cell
Cell: a = 8.252 Å, c = 22.089 Å
Fe ×3 at 0.3333 0.6667 0.8248; neighbours 6 O at 1.92–2.08 Å
Fe ×3 at 0.6667 0.3333 0.9677; neighbours 6 O at 1.93–2.08 Å
Fe ×3 at 0.0000 0.0000 0.8564; neighbours 6 O at 1.89–2.09 Å
S ×9 at 0.7108 0.7283 0.7487; neighbours 4 O at 1.44–1.52 Å
S ×9 at 0.0419 0.6660 0.9189; neighbours 4 O at 1.42–1.49 Å
O ×9 at 0.5570 0.8766 0.9765; neighbours 1 S at 1.42 Å
O ×9 at 0.5580 0.7579 0.7657; neighbours 1 S at 1.45 Å, 1 Fe at 2.08 Å
O ×9 at 0.8550 0.7789 0.7957; neighbours 1 S at 1.47 Å, 1 Fe at 2.09 Å
O ×9 at 0.6507 0.5217 0.7490; neighbours 1 S at 1.52 Å
O ×9 at 0.0839 0.8543 0.8970; neighbours 1 S at 1.49 Å, 1 Fe at 1.89 Å
O ×9 at 0.1087 0.5850 0.8712; neighbours 1 S at 1.49 Å, 1 Fe at 1.92 Å
O ×9 at 0.8348 0.5437 0.9181; neighbours 1 S at 1.49 Å, 1 Fe at 1.93 Å
O ×9 at 0.0277 0.2125 0.6912; neighbours 1 S at 1.44 Å, 1 Fe at 2.08 Å
Volume 144.7 Å³ per formula unit, formation energy -14.36 eV per formula unit
Same arrangement of atoms: CrS2O8, MnS2O8, NiS2O8, TiS2O8

Sr3Fe2S2O5
Space group I4/mmm (No. 139), 24 atoms in the conventional cell
Cell: a = 3.964 Å, c = 22.157 Å
Sr ×2 at 0.5000 0.5000 0.0000; neighbours 12 O at 2.75–2.80 Å
Sr ×4 at 0.5000 0.5000 0.1634; neighbours 4 O at 2.63 Å, 5 S at 2.88–3.17 Å
Fe ×4 at 0.0000 0.0000 0.0850; neighbours 5 O at 1.88–1.98 Å, 1 S at 2.41 Å
S ×4 at 0.0000 0.0000 0.1935; neighbours 1 Fe at 2.41 Å, 5 Sr at 2.88–3.17 Å
O ×8 at 0.0000 0.5000 0.0858; neighbours 2 Fe at 1.98 Å, 4 Sr at 2.63–2.75 Å
O ×2 at 0.0000 0.0000 0.0000; neighbours 2 Fe at 1.88 Å, 4 Sr at 2.80 Å
Volume 174.1 Å³ per formula unit, formation energy -25.19 eV per formula unit
Same arrangement of atoms: Sr3Co2S2O5

Fe2Te2SO13
Space group Pna2_1 (No. 33), 72 atoms in the conventional cell
Cell: a = 14.359 Å, b = 7.420 Å, c = 10.323 Å
Fe ×4 at 0.0050 0.9742 0.7776; neighbours 6 O at 1.91–2.12 Å
Fe ×4 at 0.4971 0.9615 0.7697; neighbours 6 O at 1.89–2.25 Å
Te ×4 at 0.3996 0.7789 0.5142; neighbours 4 O at 1.84–2.33 Å
Te ×4 at 0.0645 0.7931 0.0435; neighbours 6 O at 1.84–2.03 Å
S ×4 at 0.1877 0.7313 0.7907; neighbours 4 O at 1.42–1.56 Å
O ×4 at 0.3550 0.0070 0.8563; neighbours 1 Fe at 2.25 Å
O ×4 at 0.1139 0.9099 0.2884; neighbours 1 O at 1.44 Å, 1 Fe at 1.91 Å
O ×4 at 0.9942 0.7405 0.8952; neighbours 1 Te at 1.88 Å, 2 Fe at 1.98–2.12 Å
O ×4 at 0.4731 0.7384 0.6603; neighbours 1 Te at 1.86 Å, 2 Fe at 2.03 Å
O ×4 at 0.9862 0.6452 0.3942; neighbours 1 Te at 1.84 Å, 1 Fe at 1.89 Å
O ×4 at 0.0689 0.5546 0.1122; neighbours 2 Te at 1.91–2.33 Å, 1 Fe at 2.00 Å
O ×4 at 0.4333 0.5335 0.4525; neighbours 2 Te at 1.99–2.02 Å, 1 Fe at 2.06 Å
O ×4 at 0.4639 0.6426 0.1435; neighbours 1 Te at 1.84 Å, 1 Fe at 1.92 Å
O ×4 at 0.1365 0.5673 0.7486; neighbours 1 S at 1.49 Å, 1 Fe at 2.02 Å
O ×4 at 0.1422 0.8927 0.7418; neighbours 1 S at 1.45 Å, 1 Fe at 2.09 Å
O ×4 at 0.1810 0.7322 0.9419; neighbours 1 S at 1.56 Å, 1 Te at 2.03 Å
O ×4 at 0.2843 0.7253 0.7596; neighbours 1 S at 1.42 Å
O ×4 at 0.1560 0.8983 0.1622; neighbours 1 O at 1.44 Å, 1 Te at 1.96 Å
Volume 274.9 Å³ per formula unit, formation energy -17.38 eV per formula unit

TlFeS2O8
Space group P-3 (No. 147), 12 atoms in the conventional cell
Cell: a = 4.816 Å, c = 8.237 Å
Tl ×1 at 0.0000 0.0000 0.5000; neighbours 6 O at 2.95 Å
Fe ×1 at 0.0000 0.0000 0.0000; neighbours 6 O at 1.99 Å
S ×2 at 0.3333 0.6667 0.7952; neighbours 4 O at 1.45–1.48 Å
O ×2 at 0.3333 0.6667 0.6194; neighbours 1 S at 1.45 Å, 3 Tl at 2.95 Å
O ×6 at 0.6405 0.7070 0.8560; neighbours 1 S at 1.48 Å, 1 Fe at 1.99 Å
Volume 165.4 Å³ per formula unit, formation energy -18.87 eV per formula unit
Same arrangement of atoms: TlVS2O8, TlAlS2O8

* * *

QFe2S3, Q = K, Rb and Cs, space group Cmcm (No. 63) (±0.03 eV/atom)

| compound | a (Å) | b (Å) | c (Å) | volume per formula unit (Å³) | Q–S distance (Å) | formation energy from the elements (eV/atom) |
| --- | --- | --- | --- | --- | --- | --- |
| KFe2S3 | 8.988 | 10.943 | 5.393 | 132.6 | 3.37 | −0.779 |
| RbFe2S3 | 9.174 | 11.130 | 5.423 | 138.4 | 3.44 | −0.805 |
| CsFe2S3 | 9.460 | 11.510 | 5.469 | 148.9 | 3.55 | −0.839 |

* * *

Polymorphs of FeSO8 (±1.5 kcal/mol)

A) P-1, 144.8 Å³ per formula unit, energy above the lowest 65.1 kcal/mol; a = 4.957 Å, b = 7.960 Å, c = 14.702 Å, α = 89.9 °, β = 89.8 °, γ = 86.7 °
   Fe: 4 O at 1.60–1.94 Å
   S: 4 O at 1.42–1.53 Å
   O: 0 to 1 S at 1.42–1.53 Å, 0 to 1 Fe at 1.60–1.94 Å, 0 to 1 O at 1.17 Å

B) P-1, 132.9 Å³ per formula unit, energy above the lowest 90.3 kcal/mol; a = 6.171 Å, b = 7.882 Å, c = 11.727 Å, α = 105.1 °, β = 102.3 °, γ = 95.0 °
   Fe: 5 to 6 O at 1.61–2.02 Å
   S: 4 O at 1.43–1.51 Å
   O: 0 to 1 S at 1.43–1.51 Å, 0 to 2 Fe at 1.61–2.02 Å, 0 to 2 O at 1.27 Å

C) P-1, 151.2 Å³ per formula unit, energy above the lowest 20.7 kcal/mol; a = 7.080 Å, b = 9.322 Å, c = 9.358 Å, α = 92.5 °, β = 94.5 °, γ = 100.3 °
   Fe: 5 to 6 O at 1.89–2.32 Å
   S: 4 O at 1.41–1.51 Å
   O: 0 to 1 S at 1.41–1.51 Å, 0 to 3 Fe at 1.89–2.32 Å, 0 to 1 O at 1.20 Å

D) P1, 133.9 Å³ per formula unit, energy above the lowest 117.6 kcal/mol; a = 5.062 Å, b = 7.274 Å, c = 14.797 Å, α = 89.9 °, β = 89.8 °, γ = 79.4 °
   Fe: 6 O at 1.72–1.97 Å
   S: 4 O at 1.41–1.60 Å
   O: 0 to 1 S at 1.41–1.60 Å, 0 to 1 Fe at 1.72–1.97 Å, 0 to 1 O at 1.44 Å

E) P2_1/c, 165.6 Å³ per formula unit, energy above the lowest 80.6 kcal/mol; a = 4.566 Å, b = 14.374 Å, c = 10.821 Å, β = 111.2 °
   Fe: 3 O at 1.58–1.59 Å
   S: 3 O at 1.42 Å
   O: 0 to 1 S at 1.42 Å, 0 to 1 O at 1.21 Å, 0 to 1 Fe at 1.58–1.59 Å

F) P-1, 135.5 Å³ per formula unit, energy above the lowest 0.0 kcal/mol; a = 7.119 Å, b = 7.907 Å, c = 9.725 Å, α = 94.0 °, β = 95.8 °, γ = 93.3 °
   Fe: 6 O at 1.88–2.51 Å
   S: 4 O at 1.42–1.50 Å
   O: 0 to 1 S at 1.42–1.50 Å, 0 to 3 Fe at 1.88–2.51 Å, 0 to 2 O at 1.20–1.29 Å